Relaxed crystal structure (calculated, from a machine-learned potential, ±0.03 eV per atom)

BaMg6ZnO8
Space group I4mm (No. 107), 32 atoms in the conventional cell
Cell: a = 4.140 Å, c = 21.795 Å
Ba ×2 at 0.5000 0.5000 0.7098
Mg ×2 at 0.0000 0.0000 0.4483
Mg ×2 at 0.0000 0.0000 0.6378
Mg ×4 at 0.5000 0.0000 0.5516
Mg ×4 at 0.0000 0.5000 0.8503
Zn ×2 at 0.5000 0.5000 0.4518
O ×2 at 0.5000 0.5000 0.5416
O ×2 at 0.0000 0.0000 0.8319
O ×2 at 0.0000 0.0000 0.5450
O ×2 at 0.5000 0.5000 0.8447
O ×4 at 0.5000 0.0000 0.4428
O ×4 at 0.5000 0.0000 0.6473
Volume 186.8 Å³ per formula unit, formation energy -44.16 eV per formula unit